## Crystal structures (calculated, ±3 kJ/mol per atom)

Hf2N2O
Space group P1 (No. 1), 40 atoms in the conventional cell
Cell: a = 8.671 Å, b = 8.697 Å, c = 8.705 Å, α = 109.56 °, β = 109.53 °, γ = 109.22 °
Hf ×1 at 0.5427 0.7918 0.7586; neighbours 3 N at 2.10–2.21 Å, 3 O at 2.13–2.20 Å
Hf ×1 at 0.7877 0.7569 0.5321; neighbours 4 N at 2.08–2.23 Å, 2 O at 2.19–2.26 Å
Hf ×1 at 0.0050 0.0098 0.9972; neighbours 4 N at 2.08–2.16 Å, 2 O at 2.24 Å
Hf ×1 at 0.2774 0.7448 0.0215; neighbours 3 N at 2.06–2.09 Å, 3 O at 2.18–2.28 Å
Hf ×1 at 0.5095 0.0066 0.5086; neighbours 3 N at 2.06–2.17 Å, 3 O at 2.14–2.25 Å
Hf ×1 at 0.9978 0.5010 0.5005; neighbours 4 N at 2.14–2.18 Å, 2 O at 2.14–2.18 Å
Hf ×1 at 0.9644 0.7125 0.2541; neighbours 4 N at 2.13–2.19 Å, 2 O at 2.15 Å
Hf ×1 at 0.7472 0.4548 0.7182; neighbours 4 N at 2.06–2.16 Å, 2 O at 2.19–2.27 Å
Hf ×1 at 0.2519 0.5328 0.2856; neighbours 3 N at 2.07–2.12 Å, 3 O at 2.09–2.28 Å
Hf ×1 at 0.7475 0.9623 0.2122; neighbours 4 N at 2.11–2.25 Å, 2 O at 2.12–2.25 Å
Hf ×1 at 0.2462 0.0385 0.7875; neighbours 5 N at 2.13–2.25 Å, 1 O at 2.17 Å
Hf ×1 at 0.0310 0.2816 0.7393; neighbours 5 N at 2.13–2.19 Å, 1 O at 2.24 Å
Hf ×1 at 0.5074 0.4987 0.9981; neighbours 5 N at 2.10–2.22 Å, 1 O at 2.27 Å
Hf ×1 at 0.2145 0.2484 0.4674; neighbours 4 N at 2.11–2.25 Å, 2 O at 2.15 Å
Hf ×1 at 0.7243 0.2578 0.9755; neighbours 5 N at 2.08–2.24 Å, 1 O at 2.32 Å
Hf ×1 at 0.4549 0.2119 0.2432; neighbours 4 N at 2.11–2.21 Å, 2 O at 2.20–2.24 Å
N ×1 at 0.7707 0.0392 0.0076; neighbours 4 Hf at 2.11–2.16 Å
N ×1 at 0.4788 0.7239 0.9479; neighbours 4 Hf at 2.09–2.25 Å
N ×1 at 0.9495 0.2248 0.4587; neighbours 4 Hf at 2.11–2.21 Å
N ×1 at 0.5289 0.7586 0.4903; neighbours 4 Hf at 2.12–2.21 Å
N ×1 at 0.0315 0.5427 0.7707; neighbours 4 Hf at 2.06–2.19 Å
N ×1 at 0.4649 0.2340 0.5073; neighbours 4 Hf at 2.13–2.21 Å
N ×1 at 0.7303 0.7426 0.2740; neighbours 4 Hf at 2.08–2.19 Å
N ×1 at 0.9724 0.4588 0.2304; neighbours 4 Hf at 2.08–2.18 Å
N ×1 at 0.9857 0.0326 0.7617; neighbours 4 Hf at 2.08–2.17 Å
N ×1 at 0.7691 0.2213 0.7369; neighbours 4 Hf at 2.06–2.18 Å
N ×1 at 0.7410 0.5173 0.9660; neighbours 4 Hf at 2.06–2.24 Å
N ×1 at 0.0514 0.7726 0.5374; neighbours 4 Hf at 2.13–2.23 Å
N ×1 at 0.2357 0.2743 0.2261; neighbours 4 Hf at 2.07–2.25 Å
N ×1 at 0.5177 0.2755 0.0509; neighbours 4 Hf at 2.11–2.25 Å
N ×1 at 0.2732 0.2637 0.7290; neighbours 4 Hf at 2.11–2.19 Å
N ×1 at 0.2290 0.9567 0.9953; neighbours 4 Hf at 2.09–2.18 Å
O ×1 at 0.5454 0.0066 0.2760; neighbours 4 Hf at 2.12–2.28 Å
O ×1 at 0.2720 0.5322 0.5473; neighbours 4 Hf at 2.15–2.23 Å
O ×1 at 0.0157 0.9651 0.2395; neighbours 4 Hf at 2.15–2.25 Å
O ×1 at 0.2274 0.7759 0.2572; neighbours 4 Hf at 2.15–2.28 Å
O ×1 at 0.2602 0.4917 0.0385; neighbours 4 Hf at 2.09–2.27 Å
O ×1 at 0.7600 0.7242 0.7705; neighbours 4 Hf at 2.13–2.26 Å
O ×1 at 0.4517 0.9859 0.7239; neighbours 4 Hf at 2.14–2.32 Å
O ×1 at 0.7282 0.4693 0.4573; neighbours 4 Hf at 2.14–2.27 Å
Volume 63.3 Å³ per formula unit, formation energy −1154 kJ/mol

Na3Nd5Cl15
Space group P-1 (No. 2), 46 atoms in the conventional cell
Cell: a = 8.683 Å, b = 8.684 Å, c = 15.225 Å, α = 103.40 °, β = 103.54 °, γ = 96.41 °
Na ×2 at 0.4116 0.4125 0.0948; neighbours 6 Cl at 2.79–2.90 Å
Na ×2 at 0.7618 0.7615 0.7344; neighbours 6 Cl at 2.70–3.11 Å
Na ×2 at 0.0865 0.0841 0.4154; neighbours 6 Cl at 2.73–2.91 Å
Nd ×2 at 0.6871 0.0157 0.1490; neighbours 9 Cl at 2.87–2.95 Å
Nd ×2 at 0.1162 0.7806 0.0502; neighbours 9 Cl at 2.95–3.06 Å
Nd ×2 at 0.0807 0.4147 0.7495; neighbours 9 Cl at 2.93–3.08 Å
Nd ×2 at 0.5152 0.1803 0.6492; neighbours 9 Cl at 2.91–3.08 Å
Nd ×2 at 0.2813 0.6143 0.5502; neighbours 9 Cl at 2.96–3.08 Å
Cl ×2 at 0.4462 0.7481 0.1420; neighbours 1 Na at 2.80 Å, 3 Nd at 2.91–3.03 Å
Cl ×2 at 0.7084 0.3167 0.0959; neighbours 1 Na at 2.79 Å, 3 Nd at 2.91–3.00 Å
Cl ×2 at 0.9949 0.0823 0.1105; neighbours 1 Na at 2.72 Å, 3 Nd at 2.89–2.97 Å
Cl ×2 at 0.6354 0.9355 0.9444; neighbours 1 Na at 2.90 Å, 3 Nd at 2.94–3.06 Å
Cl ×2 at 0.7934 0.7132 0.0866; neighbours 1 Na at 2.80 Å, 3 Nd at 2.91–3.00 Å
Cl ×2 at 0.8985 0.5230 0.8905; neighbours 1 Na at 2.86 Å, 3 Nd at 2.98–3.00 Å
Cl ×2 at 0.8359 0.1224 0.7403; neighbours 2 Na at 2.89–3.10 Å, 3 Nd at 2.96–3.08 Å
Cl ×2 at 0.0939 0.7302 0.6946; neighbours 2 Na at 2.91–3.11 Å, 3 Nd at 2.94–3.08 Å
Cl ×2 at 0.4055 0.4864 0.7138; neighbours 1 Na at 2.85 Å, 3 Nd at 2.96–3.02 Å
Cl ×2 at 0.0416 0.3395 0.5449; neighbours 1 Na at 2.74 Å, 3 Nd at 2.96 Å
Cl ×2 at 0.1984 0.1112 0.6907; neighbours 1 Na at 2.74 Å, 3 Nd at 2.92–2.99 Å
Cl ×2 at 0.3066 0.9215 0.4961; neighbours 1 Na at 2.73 Å, 3 Nd at 2.91–3.01 Å
Cl ×2 at 0.4804 0.8762 0.7129; neighbours 1 Na at 2.72 Å, 3 Nd at 2.87–3.02 Å
Cl ×2 at 0.6111 0.6940 0.5229; neighbours 2 Na at 2.89–3.07 Å, 3 Nd at 2.99–3.08 Å
Cl ×2 at 0.2439 0.5510 0.3458; neighbours 1 Na at 2.70 Å, 3 Nd at 2.93–2.96 Å
Volume 534.5 Å³ per formula unit, formation energy −5440 kJ/mol